Crystal structures (calculated, ±0.05 eV per atom)

SrMg6YO8
Space group P1 (No. 1), 16 atoms in the conventional cell
Cell: a = 4.116 Å, b = 4.117 Å, c = 13.285 Å, α = 90.54 °, β = 91.29 °, γ = 90.00 °
Sr ×1 at 0.4705 0.4875 0.9730; neighbours 4 O at 2.43 Å
Y ×1 at 0.9812 0.9920 0.1204; neighbours 5 O at 2.16–2.33 Å
Mg ×1 at 0.0085 0.0036 0.4902; neighbours 6 O at 2.00–2.58 Å
Mg ×1 at 0.5079 0.5034 0.4830; neighbours 6 O at 2.06–2.17 Å
Mg ×1 at 0.9963 0.4985 0.3228; neighbours 5 O at 2.03–2.09 Å
Mg ×1 at 0.0199 0.5086 0.6505; neighbours 5 O at 2.06–2.32 Å
Mg ×1 at 0.4962 0.9985 0.3228; neighbours 5 O at 2.03–2.09 Å
Mg ×1 at 0.5203 0.0084 0.6506; neighbours 5 O at 2.06–2.32 Å
O ×1 at 0.9943 0.9976 0.2958; neighbours 5 Mg at 2.09–2.58 Å, 1 Y at 2.33 Å
O ×1 at 0.0195 0.0082 0.6408; neighbours 5 Mg at 2.00–2.06 Å
O ×1 at 0.4960 0.4984 0.3193; neighbours 5 Mg at 2.06–2.17 Å
O ×1 at 0.5192 0.5081 0.6387; neighbours 5 Mg at 2.06 Å
O ×1 at 0.9776 0.4904 0.0704; neighbours 2 Y at 2.16 Å, 2 Sr at 2.43 Å
O ×1 at 0.0074 0.5032 0.4756; neighbours 6 Mg at 2.03–2.32 Å
O ×1 at 0.4776 0.9905 0.0704; neighbours 2 Y at 2.16 Å, 2 Sr at 2.43 Å
O ×1 at 0.5075 0.0032 0.4756; neighbours 6 Mg at 2.03–2.32 Å
Volume 225.0 Å³ per formula unit, formation energy -47.51 eV per formula unit

Hg3Te2I2
Space group C2/c (No. 15), 56 atoms in the conventional cell
Cell: a = 14.188 Å, b = 9.541 Å, c = 14.366 Å, β = 100.71 °
Hg ×8 at 0.8780 0.0129 0.3238; neighbours 2 Te at 2.69 Å, 2 I at 3.06–3.24 Å
Hg ×8 at 0.4736 0.7776 0.0153; neighbours 2 Te at 2.69–2.71 Å, 2 I at 2.97–3.17 Å
Hg ×4 at 0.2500 0.2500 0.0000; neighbours 2 Te at 2.67 Å, 4 I at 3.38–3.48 Å
Hg ×4 at 0.5000 0.1694 0.2500; neighbours 2 Te at 2.71 Å, 2 I at 3.03 Å
Te ×8 at 0.3576 0.2346 0.3444; neighbours 3 Hg at 2.69 Å
Te ×8 at 0.3547 0.7856 0.3650; neighbours 3 Hg at 2.67–2.71 Å
I ×8 at 0.3681 0.9760 0.1175; neighbours 3 Hg at 2.97–3.38 Å
I ×8 at 0.8903 0.9796 0.6136; neighbours 4 Hg at 3.06–3.48 Å
Volume 238.9 Å³ per formula unit, formation energy -2.12 eV per formula unit

SrCo6O11
Space group P6_3/mmc (No. 194), 36 atoms in the conventional cell
Cell: a = 5.569 Å, c = 12.507 Å
Sr ×2 at 0.3333 0.6667 0.2500; neighbours 12 O at 2.62–2.79 Å
Co ×2 at 0.6667 0.3333 0.2500; neighbours 5 O at 1.81–2.12 Å
Co ×4 at 0.0000 0.0000 0.8528; neighbours 6 O at 1.88–1.90 Å, 1 Co at 2.57 Å
Co ×6 at 0.5000 0.0000 0.0000; neighbours 6 O at 1.86–1.90 Å
O ×4 at 0.3333 0.6667 0.5802; neighbours 4 Co at 1.90–2.12 Å
O ×6 at 0.1453 0.2907 0.7500; neighbours 3 Co at 1.81–1.90 Å, 2 Sr at 2.79 Å
O ×12 at 0.3496 0.1748 0.9198; neighbours 3 Co at 1.86–1.88 Å, 1 Sr at 2.62 Å
Volume 168.0 Å³ per formula unit, formation energy -26.50 eV per formula unit

Li3WP2O8
Space group C2/m (No. 12), 28 atoms in the conventional cell
Cell: a = 8.290 Å, b = 5.493 Å, c = 6.098 Å, β = 90.19 °
Li ×4 at 0.1666 0.5000 0.2812; neighbours 4 O at 1.90–2.08 Å
Li ×2 at 0.0000 0.0000 0.5000; neighbours 6 O at 2.05–2.21 Å
P ×4 at 0.1491 0.5000 0.7632; neighbours 4 O at 1.50–1.56 Å
W ×2 at 0.0000 0.0000 0.0000; neighbours 6 O at 2.11–2.13 Å
O ×4 at 0.7418 0.5000 0.4323; neighbours 1 P at 1.50 Å, 2 Li at 1.90–2.05 Å
O ×4 at 0.7539 0.5000 0.0214; neighbours 1 P at 1.54 Å, 1 Li at 1.96 Å, 1 W at 2.11 Å
O ×8 at 0.0332 0.2757 0.7598; neighbours 1 P at 1.56 Å, 2 Li at 2.08–2.21 Å, 1 W at 2.13 Å
Volume 138.9 Å³ per formula unit, formation energy -33.20 eV per formula unit

Mo3Ga2Si4
Space group C2 (No. 5), 18 atoms in the conventional cell
Cell: a = 4.697 Å, b = 8.159 Å, c = 6.532 Å, β = 90.37 °
Ga ×4 at 0.7530 0.9160 0.1621; neighbours 5 Si at 2.55–2.76 Å, 5 Mo at 2.60–2.74 Å
Si ×2 at 0.5000 0.6595 0.5000; neighbours 5 Mo at 2.52–2.80 Å, 3 Si at 2.53–2.60 Å
Si ×4 at 0.7437 0.5836 0.1683; neighbours 1 Si at 2.53 Å, 4 Ga at 2.55–2.76 Å, 5 Mo at 2.56–2.75 Å
Si ×2 at 0.0000 0.8410 0.5000; neighbours 5 Mo at 2.55–2.76 Å, 2 Ga at 2.56 Å, 1 Si at 2.60 Å
Mo ×4 at 0.2503 0.7467 0.1756; neighbours 6 Si at 2.52–2.75 Å, 4 Ga at 2.60–2.74 Å, 4 Mo at 3.14–3.29 Å
Mo ×2 at 0.0000 0.5027 0.5000; neighbours 8 Si at 2.56–2.80 Å, 2 Ga at 2.61 Å, 4 Mo at 3.14–3.19 Å
Volume 125.1 Å³ per formula unit, formation energy -3.31 eV per formula unit

DyCuTl
Space group P-3m1 (No. 164), 6 atoms in the conventional cell
Cell: a = 4.477 Å, c = 7.742 Å
Dy ×2 at 0.0000 0.0000 0.7867; neighbours 6 Cu at 3.01–3.13 Å, 6 Tl at 3.06–3.81 Å, 8 Dy at 3.30–4.48 Å
Tl ×2 at 0.6667 0.3333 0.4254; neighbours 3 Tl at 2.83 Å, 6 Dy at 3.06–3.81 Å, 1 Cu at 3.18 Å
Cu ×2 at 0.3333 0.6667 0.9847; neighbours 3 Cu at 2.60 Å, 6 Dy at 3.01–3.13 Å, 1 Tl at 3.18 Å
Volume 67.2 Å³ per formula unit, formation energy -0.79 eV per formula unit

Mn6OF11
Space group Amm2 (No. 38), 36 atoms in the conventional cell
Cell: a = 9.843 Å, b = 6.859 Å, c = 6.681 Å
Mn ×4 at 0.6577 0.5000 0.5114; neighbours 1 O at 2.05 Å, 5 F at 2.12–2.21 Å
Mn ×2 at 0.0000 0.5000 0.4994; neighbours 6 F at 2.10–2.11 Å
Mn ×4 at 0.8314 0.5000 0.0038; neighbours 6 F at 2.05–2.13 Å
Mn ×2 at 0.5000 0.5000 0.9769; neighbours 1 O at 1.77 Å, 5 F at 1.99–2.06 Å
O ×2 at 0.5000 0.5000 0.7118; neighbours 3 Mn at 1.77–2.05 Å
F ×4 at 0.1667 0.5000 0.6966; neighbours 3 Mn at 2.05–2.13 Å
F ×8 at 0.6605 0.6913 0.9950; neighbours 3 Mn at 2.06–2.13 Å
F ×4 at 0.0000 0.6946 0.0056; neighbours 3 Mn at 2.10–2.13 Å
F ×2 at 0.5000 0.5000 0.2753; neighbours 3 Mn at 1.99–2.21 Å
F ×4 at 0.1724 0.5000 0.3109; neighbours 3 Mn at 2.05–2.14 Å
Volume 225.5 Å³ per formula unit, formation energy -51.38 eV per formula unit

MgZn2Ni4O8
Space group C2/m (No. 12), 30 atoms in the conventional cell
Cell: a = 9.891 Å, b = 5.783 Å, c = 6.147 Å, β = 123.69 °
Mg ×2 at 0.0000 0.0000 0.5000; neighbours 6 O at 2.04–2.10 Å
Zn ×4 at 0.3547 0.5000 0.0342; neighbours 4 O at 1.86–2.05 Å
Ni ×2 at 0.5000 0.0000 0.0000; neighbours 6 O at 2.09–2.13 Å
Ni ×4 at 0.2500 0.7500 0.5000; neighbours 6 O at 1.84–2.16 Å
Ni ×2 at 0.5000 0.0000 0.5000; neighbours 6 O at 1.95–2.08 Å
O ×4 at 0.2647 0.0000 0.3288; neighbours 3 Ni at 1.84–1.95 Å, 1 Zn at 1.86 Å
O ×8 at 0.5172 0.7516 0.2707; neighbours 3 Ni at 1.92–2.13 Å, 1 Zn at 2.05 Å, 1 Mg at 2.10 Å
O ×4 at 0.2535 0.5000 0.2429; neighbours 1 Zn at 2.02 Å, 1 Mg at 2.04 Å, 3 Ni at 2.09–2.16 Å
Volume 146.3 Å³ per formula unit, formation energy -22.02 eV per formula unit